## Relaxed crystal structures (computed, ±0.03 eV per atom)

LiCrTiO4
Space group Pmc2_1 (No. 26), 14 atoms in the conventional cell
Cell: a = 2.936 Å, b = 4.929 Å, c = 9.493 Å
Li ×2 at 0.0000 0.3074 0.9676; neighbours 4 O at 1.81–2.04 Å
Ti ×2 at 0.0000 0.2547 0.6426; neighbours 6 O at 1.90–2.04 Å
Cr ×2 at 0.5000 0.2433 0.3618; neighbours 6 O at 1.95–2.01 Å
O ×2 at 0.0000 0.0601 0.4588; neighbours 1 Li at 1.81 Å, 2 Cr at 1.95 Å, 1 Ti at 1.99 Å
O ×2 at 0.5000 0.4609 0.5385; neighbours 2 Li at 1.98 Å, 1 Cr at 1.99 Å, 2 Ti at 2.04 Å
O ×2 at 0.0000 0.5250 0.7850; neighbours 1 Ti at 1.90 Å, 2 Cr at 2.00 Å, 1 Li at 2.04 Å
O ×2 at 0.5000 0.9543 0.2126; neighbours 2 Ti at 1.91 Å, 1 Cr at 2.01 Å
Volume 68.7 Å³ per formula unit, formation energy -19.39 eV per formula unit

---

Li2CrTiO4
Space group I-4m2 (No. 119), 16 atoms in the conventional cell
Cell: a = 4.030 Å, c = 8.443 Å
Li ×2 at 0.0000 0.0000 0.5000; neighbours 6 O at 2.02–2.19 Å
Li ×2 at 0.0000 0.5000 0.2500; neighbours 6 O at 2.02–2.21 Å
Ti ×2 at 0.5000 0.5000 0.5000; neighbours 6 O at 2.02–2.03 Å
Cr ×2 at 0.0000 0.5000 0.7500; neighbours 6 O at 2.01 Å
O ×4 at 0.5000 0.5000 0.7408; neighbours 2 Cr at 2.02 Å, 3 Li at 2.02–2.19 Å, 1 Ti at 2.03 Å
O ×4 at 0.0000 0.5000 0.5118; neighbours 1 Cr at 2.01 Å, 2 Ti at 2.02 Å, 3 Li at 2.02–2.21 Å
Volume 68.6 Å³ per formula unit, formation energy -20.89 eV per formula unit
Same arrangement of atoms: Li2CoCuO4, Li2MnFeO4, Li2CuMnO4, Li2NiMnO4

---

Li4CrTiO6
Space group P1 (No. 1), 48 atoms in the conventional cell
Cell: a = 4.979 Å, b = 8.626 Å, c = 9.614 Å, α = 98.56 °, β = 94.73 °, γ = 90.16 °
Li ×1 at 0.9800 0.1653 0.4986; neighbours 6 O at 2.05–2.24 Å
Li ×1 at 0.8756 0.3747 0.7509; neighbours 6 O at 2.06–2.10 Å
Li ×1 at 0.7472 0.2494 0.0005; neighbours 6 O at 2.00–2.20 Å
Li ×1 at 0.7484 0.9256 0.0019; neighbours 6 O at 2.04–2.26 Å
Li ×1 at 0.7501 0.5740 0.9987; neighbours 6 O at 2.03–2.24 Å
Li ×1 at 0.6294 0.1268 0.2500; neighbours 6 O at 2.05–2.12 Å
Li ×1 at 0.5183 0.3321 0.5005; neighbours 6 O at 2.06–2.24 Å
Li ×1 at 0.4899 0.0004 0.5004; neighbours 6 O at 1.99–2.22 Å
Li ×1 at 0.4932 0.6719 0.5007; neighbours 6 O at 2.06–2.17 Å
Li ×1 at 0.3742 0.8753 0.7507; neighbours 6 O at 2.06–2.10 Å
Li ×1 at 0.2315 0.7546 0.0001; neighbours 6 O at 1.99–2.20 Å
Li ×1 at 0.2488 0.4239 0.0014; neighbours 6 O at 2.03–2.19 Å
Li ×1 at 0.2621 0.0803 0.9998; neighbours 6 O at 2.06–2.20 Å
Li ×1 at 0.1293 0.6267 0.2500; neighbours 6 O at 2.04–2.11 Å
Li ×1 at 0.0163 0.8326 0.5001; neighbours 6 O at 2.06–2.23 Å
Li ×1 at 0.0076 0.4953 0.5010; neighbours 6 O at 1.99–2.17 Å
Ti ×1 at 0.8746 0.0365 0.7504; neighbours 6 O at 1.92–1.98 Å
Ti ×1 at 0.6219 0.7902 0.2465; neighbours 6 O at 1.91–1.99 Å
Ti ×1 at 0.3717 0.2137 0.7486; neighbours 6 O at 1.91–2.00 Å
Ti ×1 at 0.1229 0.2905 0.2471; neighbours 6 O at 1.91–1.99 Å
Cr ×1 at 0.8737 0.7003 0.7488; neighbours 6 O at 1.83–1.97 Å
Cr ×1 at 0.6287 0.4611 0.2533; neighbours 6 O at 1.85–1.97 Å
Cr ×1 at 0.3759 0.5500 0.7510; neighbours 6 O at 1.83–1.97 Å
Cr ×1 at 0.1280 0.9610 0.2524; neighbours 6 O at 1.85–1.97 Å
O ×1 at 0.9599 0.1071 0.1350; neighbours 1 Ti at 1.91 Å, 1 Cr at 1.96 Å, 4 Li at 2.05–2.13 Å
O ×1 at 0.9316 0.7861 0.1375; neighbours 1 Ti at 1.93 Å, 1 Cr at 1.94 Å, 4 Li at 2.06–2.24 Å
O ×1 at 0.9193 0.4292 0.1352; neighbours 1 Cr at 1.91 Å, 1 Ti at 1.96 Å, 4 Li at 2.01–2.16 Å
O ×1 at 0.8274 0.9659 0.3615; neighbours 1 Cr at 1.89 Å, 1 Ti at 1.97 Å, 4 Li at 2.06–2.22 Å
O ×1 at 0.8258 0.3206 0.3679; neighbours 1 Ti at 1.95 Å, 1 Cr at 1.97 Å, 4 Li at 1.99–2.08 Å
O ×1 at 0.7885 0.6372 0.3624; neighbours 1 Cr at 1.85 Å, 1 Ti at 1.99 Å, 4 Li at 2.06–2.23 Å
O ×1 at 0.7134 0.8505 0.6373; neighbours 1 Ti at 1.93 Å, 1 Cr at 1.94 Å, 4 Li at 2.08–2.22 Å
O ×1 at 0.6864 0.5382 0.6376; neighbours 2 Cr at 1.83–1.96 Å, 4 Li at 2.06–2.17 Å
O ×1 at 0.6778 0.1768 0.6328; neighbours 2 Ti at 1.96–1.98 Å, 4 Li at 2.01–2.10 Å
O ×1 at 0.4587 0.6066 0.1353; neighbours 1 Ti at 1.91 Å, 1 Cr at 1.96 Å, 4 Li at 2.03–2.20 Å
O ×1 at 0.5632 0.7113 0.8622; neighbours 2 Cr at 1.83–1.96 Å, 4 Li at 2.06–2.26 Å
O ×1 at 0.5709 0.0722 0.8665; neighbours 2 Ti at 1.95–2.00 Å, 4 Li at 2.00–2.09 Å
O ×1 at 0.4182 0.9291 0.1347; neighbours 1 Cr at 1.90 Å, 1 Ti at 1.96 Å, 4 Li at 2.00–2.16 Å
O ×1 at 0.4334 0.2860 0.1383; neighbours 1 Ti at 1.93 Å, 1 Cr at 1.94 Å, 4 Li at 2.07–2.18 Å
O ×1 at 0.5371 0.3987 0.8619; neighbours 1 Ti at 1.93 Å, 1 Cr at 1.94 Å, 4 Li at 2.03–2.20 Å
O ×1 at 0.3247 0.8204 0.3674; neighbours 1 Ti at 1.95 Å, 1 Cr at 1.97 Å, 4 Li at 1.99–2.07 Å
O ×1 at 0.3291 0.4659 0.3626; neighbours 1 Cr at 1.89 Å, 1 Ti at 1.97 Å, 4 Li at 2.06–2.17 Å
O ×1 at 0.2869 0.1369 0.3624; neighbours 1 Cr at 1.85 Å, 1 Ti at 1.99 Å, 4 Li at 2.09–2.24 Å
O ×1 at 0.2134 0.3607 0.6372; neighbours 1 Ti at 1.91 Å, 1 Cr at 1.96 Å, 4 Li at 2.07–2.24 Å
O ×1 at 0.1858 0.6729 0.6353; neighbours 2 Cr at 1.85–1.97 Å, 4 Li at 2.00–2.16 Å
O ×1 at 0.1783 0.0332 0.6349; neighbours 2 Ti at 1.95–1.96 Å, 4 Li at 2.06–2.12 Å
O ×1 at 0.0635 0.5767 0.8643; neighbours 2 Cr at 1.86–1.97 Å, 4 Li at 1.99–2.16 Å
O ×1 at 0.0706 0.2165 0.8645; neighbours 2 Ti at 1.94–1.97 Å, 4 Li at 2.06–2.19 Å
O ×1 at 0.0367 0.8890 0.8621; neighbours 1 Ti at 1.92 Å, 1 Cr at 1.95 Å, 4 Li at 2.04–2.20 Å
Volume 101.7 Å³ per formula unit, formation energy -30.71 eV per formula unit

---

LiCrTiO4
Space group Imma (No. 74), 28 atoms in the conventional cell
Cell: a = 5.852 Å, b = 5.884 Å, c = 8.239 Å
Li ×4 at 0.5000 0.2500 0.6287; neighbours 4 O at 1.96 Å
Ti ×4 at 0.0000 0.5000 0.5000; neighbours 6 O at 1.94–1.97 Å
Cr ×4 at 0.7500 0.2500 0.2500; neighbours 6 O at 1.98 Å
O ×8 at 0.7767 0.2500 0.4917; neighbours 2 Ti at 1.97 Å, 1 Li at 1.97 Å, 1 Cr at 2.00 Å
O ×8 at 0.0000 0.0234 0.2651; neighbours 1 Ti at 1.94 Å, 1 Li at 1.96 Å, 2 Cr at 1.98 Å
Volume 70.9 Å³ per formula unit, formation energy -19.55 eV per formula unit

* * *

## Crystal structures of Li4Co2Cr3Ti3O16 (±7 meV/atom)

a) P1, 275.1 Å³ per formula unit, energy above the lowest 13 meV/atom; a = 5.793 Å, b = 5.803 Å, c = 9.444 Å, α = 88.5 °, β = 89.3 °, γ = 60.1 °
   Li: 4 O at 1.74–1.98 Å
   Ti: 6 O at 1.84–2.14 Å, 0 to 1 Cr at 2.81 Å, 0 to 1 Ti at 2.88 Å
   Cr: 6 O at 1.83–2.06 Å, 0 to 1 Ti at 2.81 Å
   Co: 6 O at 1.89–2.15 Å
   O: 1 Li at 1.74–1.98 Å, 0 to 1 Co at 1.89–2.15 Å, 0 to 2 Cr at 1.83–2.06 Å, 0 to 2 Ti at 1.84–2.14 Å

b) P1, 266.2 Å³ per formula unit, energy above the lowest 0 meV/atom; a = 5.757 Å, b = 5.775 Å, c = 9.217 Å, α = 90.0 °, β = 89.6 °, γ = 60.3 °
   Li: 4 O at 1.71–2.04 Å
   Ti: 6 O at 1.90–2.09 Å, 0 to 1 Ti at 2.87 Å
   Cr: 6 O at 1.86–2.04 Å
   Co: 6 O at 1.91–2.03 Å
   O: 1 Li at 1.71–2.04 Å, 0 to 2 Ti at 1.90–2.09 Å, 0 to 1 Co at 1.91–2.03 Å, 0 to 2 Cr at 1.86–2.04 Å